## Crystal structures (calculated, ±0.07 eV per atom)

### PuSb
Space group Pm-3m (No. 221), 2 atoms in the conventional cell
Cell: a = 3.748 Å
Pu ×1 at 0.0000 0.0000 0.0000
Sb ×1 at 0.5000 0.5000 0.5000
Volume 52.6 Å³ per formula unit, formation energy -1.77 eV per formula unit

### K4B9Se9
Space group P1 (No. 1), 132 atoms in the conventional cell
Cell: a = 9.773 Å, b = 15.967 Å, c = 22.007 Å, α = 107.67 °, β = 97.09 °, γ = 105.61 °
K: neighbours 6 to 8 Se at 3.09–4.22 Å
B: neighbours 0 to 5 B at 1.75–1.80 Å, 1 to 3 Se at 1.88–2.00 Å
Se: neighbours 1 to 2 B at 1.88–2.00 Å, 2 to 5 K at 3.09–4.22 Å
Volume 512.0 Å³ per formula unit, formation energy -14.79 eV per formula unit

### UPO5
Space group P-1 (No. 2), 28 atoms in the conventional cell
Cell: a = 5.479 Å, b = 8.805 Å, c = 9.190 Å, α = 102.54 °, β = 102.59 °, γ = 97.90 °
U ×2 at 0.3563 0.2976 0.0493
U ×2 at 0.3361 0.8042 0.5532
P ×2 at 0.0952 0.5132 0.7615
P ×2 at 0.2705 0.9242 0.1802
O ×2 at 0.0130 0.1358 0.8893
O ×2 at 0.9892 0.3715 0.6272
O ×2 at 0.7211 0.3568 0.2720
O ×2 at 0.4148 0.8167 0.0908
O ×2 at 0.4415 0.3067 0.5057
O ×2 at 0.8834 0.5836 0.8199
O ×2 at 0.2796 0.4742 0.8973
O ×2 at 0.8821 0.0867 0.3797
O ×2 at 0.3527 0.9337 0.3527
O ×2 at 0.3569 0.0975 0.1757
Volume 103.6 Å³ per formula unit, formation energy -21.43 eV per formula unit

### LiV2H2P4O16
Space group P2_1 (No. 4), 50 atoms in the conventional cell
Cell: a = 7.642 Å, b = 7.771 Å, c = 9.582 Å, β = 113.08 °
Li ×2 at 0.1263 0.8702 0.7256
V ×2 at 0.9994 0.4936 0.7514
V ×2 at 0.5188 0.0091 0.7499
P ×2 at 0.9471 0.8343 0.9332
P ×2 at 0.4416 0.6536 0.9277
P ×2 at 0.5499 0.3620 0.5700
P ×2 at 0.0646 0.1597 0.5698
H ×2 at 0.7152 0.5102 0.9821
H ×2 at 0.2123 0.5194 0.4855
O ×2 at 0.0995 0.9301 0.9064
O ×2 at 0.0365 0.3226 0.9043
O ×2 at 0.9106 0.6594 0.8603
O ×2 at 0.7499 0.9428 0.8484
O ×2 at 0.5931 0.5495 0.8997
O ×2 at 0.5156 0.1638 0.9008
O ×2 at 0.4239 0.8315 0.8562
O ×2 at 0.2478 0.5654 0.8519
O ×2 at 0.7522 0.4327 0.6521
O ×2 at 0.5623 0.1726 0.6399
O ×2 at 0.4813 0.8388 0.5978
O ×2 at 0.3999 0.4587 0.5951
O ×2 at 0.2435 0.0513 0.6488
O ×2 at 0.0799 0.3377 0.6355
O ×2 at 0.9814 0.6765 0.6001
O ×2 at 0.9095 0.0571 0.6007
Volume 261.8 Å³ per formula unit, formation energy -56.19 eV per formula unit

## Crystal structures (±6 kJ/mol per atom)

UAu2In
Space group Fm-3m (No. 225), 16 atoms in the conventional cell
Cell: a = 6.950 Å
U ×4 at 0.5000 0.0000 0.0000; neighbours 8 Au at 3.01 Å, 6 In at 3.48 Å
In ×4 at 0.5000 0.0000 0.5000; neighbours 8 Au at 3.01 Å, 6 U at 3.48 Å
Au ×8 at 0.7500 0.2500 0.7500; neighbours 4 U at 3.01 Å, 4 In at 3.01 Å
Volume 83.9 Å³ per formula unit, formation energy -148 kJ/mol

---

Ba2GeP2
Space group P2_1/c (No. 14), 20 atoms in the conventional cell
Cell: a = 8.527 Å, b = 9.484 Å, c = 7.452 Å, β = 105.88 °
Ba ×4 at 0.0197 0.3372 0.9012; neighbours 6 P at 3.18–3.58 Å, 4 Ge at 3.34–3.72 Å, 9 Ba at 3.48–5.22 Å
Ba ×4 at 0.5060 0.1419 0.2606; neighbours 6 P at 3.21–3.38 Å, 1 Ge at 3.51 Å, 10 Ba at 4.22–5.05 Å
Ge ×4 at 0.8574 0.4708 0.4736; neighbours 2 P at 2.29 Å, 1 Ge at 2.42 Å, 5 Ba at 3.34–3.72 Å
P ×4 at 0.7455 0.0989 0.6712; neighbours 1 Ge at 2.29 Å, 6 Ba at 3.21–3.53 Å
P ×4 at 0.7368 0.5991 0.6606; neighbours 1 Ge at 2.29 Å, 6 Ba at 3.18–3.58 Å
Volume 144.9 Å³ per formula unit, formation energy -490 kJ/mol

---

AuVS2
Space group P6_3/mmc (No. 194), 8 atoms in the conventional cell
Cell: a = 3.192 Å, c = 15.008 Å
V ×2 at 0.3333 0.6667 0.2500; neighbours 6 S at 2.34 Å
Au ×2 at 0.0000 0.0000 0.0000; neighbours 2 S at 2.32 Å
S ×4 at 0.0000 0.0000 0.3456; neighbours 1 Au at 2.32 Å, 3 V at 2.34 Å
Volume 66.2 Å³ per formula unit, formation energy -298 kJ/mol

---

K2TlInBr6
Space group Fm-3m (No. 225), 40 atoms in the conventional cell
Cell: a = 11.387 Å
K ×8 at 0.7500 0.7500 0.2500; neighbours 12 Br at 4.03 Å
Tl ×4 at 0.5000 0.0000 0.0000; neighbours 6 Br at 3.05 Å
In ×4 at 0.5000 0.0000 0.5000; neighbours 6 Br at 2.64 Å
Br ×24 at 0.2681 0.0000 0.5000; neighbours 1 In at 2.64 Å, 1 Tl at 3.05 Å, 4 K at 4.03 Å
Volume 369.1 Å³ per formula unit, formation energy -1241 kJ/mol

---

SrBi2O4
Space group C2/m (No. 12), 28 atoms in the conventional cell
Cell: a = 19.158 Å, b = 4.330 Å, c = 6.063 Å, β = 94.51 °
Sr ×4 at 0.2632 0.5000 0.2422; neighbours 7 O at 2.49–2.79 Å
Bi ×4 at 0.0772 0.5000 0.7770; neighbours 4 O at 2.02–2.27 Å
Bi ×4 at 0.4020 0.5000 0.6768; neighbours 4 O at 2.00–2.27 Å
O ×4 at 0.4085 0.5000 0.3249; neighbours 3 Bi at 2.15–2.27 Å, 1 Sr at 2.79 Å
O ×4 at 0.2973 0.5000 0.6469; neighbours 1 Bi at 2.00 Å, 3 Sr at 2.49–2.57 Å
O ×4 at 0.1769 0.5000 0.9129; neighbours 1 Bi at 2.02 Å, 3 Sr at 2.49–2.66 Å
O ×4 at 0.4076 0.0000 0.5669; neighbours 3 Bi at 2.13–2.27 Å
Volume 125.3 Å³ per formula unit, formation energy -1230 kJ/mol

---

Li4WO5
Space group P-1 (No. 2), 20 atoms in the conventional cell
Cell: a = 5.258 Å, b = 5.852 Å, c = 6.926 Å, α = 106.31 °, β = 94.88 °, γ = 100.35 °
Li ×2 at 0.3114 0.6424 0.6728; neighbours 5 O at 1.87–2.05 Å
Li ×2 at 0.7169 0.4072 0.9410; neighbours 5 O at 1.98–2.08 Å
Li ×2 at 0.9878 0.7836 0.3487; neighbours 4 O at 1.97–2.03 Å
Li ×1 at 0.5000 0.0000 0.0000; neighbours 4 O at 1.86–2.12 Å
Li ×1 at 0.5000 0.0000 0.5000; neighbours 6 O at 2.00–2.35 Å
W ×2 at 0.1252 0.1773 0.1967; neighbours 5 O at 1.86–2.33 Å
O ×2 at 0.1271 0.9011 0.6430; neighbours 1 W at 1.88 Å, 4 Li at 1.99–2.32 Å
O ×2 at 0.0204 0.5553 0.8092; neighbours 1 W at 1.87 Å, 4 Li at 1.93–2.08 Å
O ×2 at 0.7158 0.0728 0.7710; neighbours 1 W at 1.87 Å, 4 Li at 1.98–2.12 Å
O ×2 at 0.5919 0.6986 0.9156; neighbours 4 Li at 1.86–2.06 Å, 1 W at 1.86 Å
O ×2 at 0.4134 0.3797 0.4964; neighbours 1 O at 1.52 Å, 3 Li at 1.87–2.35 Å, 1 W at 2.33 Å
Volume 99.6 Å³ per formula unit, formation energy -1955 kJ/mol